Crystal structures (calculated, ±0.03 eV/atom)

### TbBi2ClO4
Space group P4/mmm (No. 123), 8 atoms in the conventional cell
Cell: a = 3.849 Å, c = 8.837 Å
Tb ×1 at 0.0000 0.0000 0.0000
Bi ×2 at 0.5000 0.5000 0.2822
Cl ×1 at 0.0000 0.0000 0.5000
O ×4 at 0.0000 0.5000 0.1571
Volume 130.9 Å³ per formula unit, formation energy -2.180 eV/atom

### Bi8TiWCl2O16
Space group Imm2 (No. 44), 56 atoms in the conventional cell
Cell: a = 5.424 Å, b = 27.931 Å, c = 5.528 Å
Ti ×2 at 0.0000 0.5000 0.9961
Bi ×4 at 0.0000 0.8184 0.0078
Bi ×4 at 0.5000 0.8189 0.5051
Bi ×4 at 0.5000 0.9105 0.9284
Bi ×4 at 0.0000 0.9097 0.4400
W ×2 at 0.0000 0.0000 0.0094
Cl ×4 at 0.0000 0.7496 0.5172
O ×8 at 0.7471 0.8569 0.7676
O ×8 at 0.2433 0.8567 0.2685
O ×4 at 0.0000 0.9316 0.0575
O ×4 at 0.5000 0.9314 0.5594
O ×4 at 0.2414 0.0000 0.2904
O ×4 at 0.2487 0.5000 0.2982
Volume 418.8 Å³ per formula unit, formation energy -1.627 eV/atom